## Crystal structures of NaH9O5 (calculated, ±7 meV/atom)

a) P1, 141.1 Å³ per formula unit, relative energy 13 meV/atom
   Na: 5 O at 2.27–2.45 Å
   H: 1 O at 0.96–0.99 Å
   O: 1 to 2 H at 0.96–0.99 Å, 0 to 2 Na at 2.27–2.45 Å
b) P2_12_12_1, 125.9 Å³ per formula unit, relative energy 6 meV/atom
   Na: 6 O at 2.31–2.42 Å
   H: 1 O at 0.96–1.00 Å
   O: 1 to 2 H at 0.96–1.00 Å, 0 to 2 Na at 2.31–2.42 Å
c) P1, 136.2 Å³ per formula unit, relative energy 33 meV/atom
   Na: 5 O at 2.33–2.46 Å
   H: 1 O at 0.96–1.01 Å
   O: 1 to 2 H at 0.96–1.01 Å, 0 to 2 Na at 2.33–2.46 Å
d) C2, 130.7 Å³ per formula unit, relative energy 0 meV/atom
   Na: 5 O at 2.33–2.40 Å
   H: 1 O at 0.96–0.99 Å
   O: 1 to 2 H at 0.96–0.99 Å, 0 to 2 Na at 2.33–2.40 Å
e) P1, 138.1 Å³ per formula unit, relative energy 13 meV/atom
   Na: 5 O at 2.28–2.45 Å
   H: 1 O at 0.96–1.01 Å
   O: 1 to 2 H at 0.96–1.01 Å, 0 to 2 Na at 2.28–2.45 Å
f) P1, 126.2 Å³ per formula unit, relative energy 24 meV/atom
   Na: 5 O at 2.28–2.50 Å
   H: 1 O at 0.96–1.01 Å
   O: 1 to 2 H at 0.96–1.01 Å, 0 to 2 Na at 2.28–2.50 Å


## Crystal structures of NaHCO3

A) P2_1/c, 63.2 Å³ per formula unit, energy above the lowest 322 meV/atom
   Na: 6 O at 2.32–2.44 Å
   H: 1 O at 1.00 Å
   C: 2 O at 1.24–1.26 Å, 1 C at 1.56 Å
   O: 1 H at 1.00 Å, 1 O at 1.46 Å, 2 Na at 2.38–2.42 Å
   O: 1 C at 1.26 Å, 2 Na at 2.32–2.43 Å
   O: 1 C at 1.24 Å, 2 Na at 2.34–2.44 Å
B) P2_1/c, 60.9 Å³ per formula unit, energy above the lowest 0 meV/atom
   Na: 6 O at 2.34–2.43 Å
   H: 1 O at 1.00 Å
   C: 3 O at 1.25–1.34 Å
   O: 1 C at 1.25 Å, 3 Na at 2.40–2.43 Å
   O: 1 C at 1.26 Å, 2 Na at 2.34–2.38 Å
   O: 1 H at 1.00 Å, 1 C at 1.34 Å, 1 Na at 2.39 Å


## Crystal structures of NaHS (±0.5 kcal/mol)

a) P2_1/m, 50.2 Å³ per formula unit, relative energy 0.0 kcal/mol
   Na: 6 S at 2.85–3.05 Å
   H: 1 S at 1.34 Å
   S: 1 H at 1.34 Å, 6 Na at 2.85–3.05 Å

b) R3m, 50.2 Å³ per formula unit, relative energy 0.2 kcal/mol
   Na: 6 S at 2.91–3.00 Å
   H: 1 S at 1.34 Å
   S: 1 H at 1.34 Å, 6 Na at 2.91–3.00 Å


## Crystal structures of NaHSeO4 (±5 kJ/mol)

a) P2_1/c, 88.8 Å³ per formula unit, relative energy 0.0 kJ/mol
   Na: 6 O at 2.34–2.47 Å
   H: 1 O at 1.00 Å
   Se: 4 O at 1.61–1.73 Å
   O: 1 Se at 1.61–1.73 Å, 1 to 2 Na at 2.34–2.47 Å, 0 to 1 H at 1.00 Å
b) P1, 87.7 Å³ per formula unit, relative energy 0.7 kJ/mol
   Na: 6 O at 2.30–2.47 Å
   H: 1 O at 1.00 Å
   Se: 4 O at 1.61–1.72 Å
   O: 1 Se at 1.61–1.72 Å, 1 to 2 Na at 2.30–2.47 Å, 0 to 1 H at 1.00 Å


## Crystal structures of NaHg2Tl (±3 kJ/mol)

A) Fm-3m, 96.1 Å³ per formula unit, relative energy 0.0 kJ/mol; a = 7.272 Å
   Na (0.000, 0.000, 0.000): 8 Hg at 3.15 Å, 6 Tl at 3.64 Å
   Tl (0.500, 0.000, 0.000): 8 Hg at 3.15 Å, 6 Na at 3.64 Å
   Hg (0.250, 0.250, 0.750): 4 Tl at 3.15 Å, 4 Na at 3.15 Å

B) Pm, 96.6 Å³ per formula unit, relative energy 3.7 kJ/mol; a = 3.325 Å, b = 4.754 Å, c = 6.332 Å, β = 105.1 °
   Na (0.208, 0.500, 0.785): 7 Hg at 3.13–3.36 Å, 2 Na at 3.32 Å, 4 Tl at 3.45 Å
   Tl (0.552, 0.000, 0.478): 5 Hg at 3.06–3.20 Å, 2 Tl at 3.32 Å, 4 Na at 3.45 Å
   Hg (0.804, 0.000, 0.978): 2 Hg at 2.94 Å, 1 Tl at 3.06 Å, 4 Na at 3.13 Å
   Hg (0.937, 0.500, 0.260): 2 Hg at 2.94 Å, 4 Tl at 3.18–3.20 Å, 3 Na at 3.21–3.36 Å


## Crystal structures of NaHg3 (±0.6 kcal/mol)

A) Pm-3m, 91.2 Å³ per formula unit, relative energy 1.5 kcal/mol; a = 4.501 Å
   Na (0.500, 0.500, 0.500): 12 Hg at 3.18 Å
   Hg (0.500, 0.000, 0.000): 4 Na at 3.18 Å, 8 Hg at 3.18 Å

B) P6_3/mmc, 90.1 Å³ per formula unit, relative energy 0.0 kcal/mol; a = 6.423 Å, c = 5.041 Å
   Na (0.667, 0.333, 0.250): 12 Hg at 3.13–3.21 Å
   Hg (0.833, 0.167, 0.750): 4 Na at 3.13–3.21 Å, 8 Hg at 3.13–3.21 Å

C) Fm-3m, 89.7 Å³ per formula unit, relative energy 0.6 kcal/mol; a = 7.105 Å
   Na (0.000, 0.500, 0.500): 14 Hg at 3.08–3.55 Å
   Hg (0.250, 0.750, 0.750): 4 Hg at 3.08 Å, 4 Na at 3.08 Å
   Hg (0.000, 0.500, 0.000): 8 Hg at 3.08 Å, 6 Na at 3.55 Å